# Relaxed crystal structures (computed, machine-learned potential, ±5 kJ/mol per atom)

KBa7Al15Si17O64
Space group P1 (No. 1), 104 atoms in the conventional cell
Cell: a = 8.611 Å, b = 9.287 Å, c = 18.591 Å, α = 89.14 °, β = 81.85 °, γ = 82.89 °
K: neighbours 10 O at 2.65–3.54 Å
Ba: neighbours 10 O at 2.61–3.63 Å
Al: neighbours 4 O at 1.69–1.78 Å
Si: neighbours 4 O at 1.59–1.66 Å
O: neighbours 0 to 2 Si at 1.59–1.66 Å, 0 to 2 Al at 1.69–1.78 Å, 0 to 3 Ba at 2.61–3.63 Å, 0 to 1 K at 2.65–3.54 Å
Volume 1460.4 Å³ per formula unit, formation energy -33950 kJ/mol

Li2V5P4O16
Space group P1 (No. 1), 27 atoms in the conventional cell
Cell: a = 5.517 Å, b = 7.777 Å, c = 8.367 Å, α = 112.34 °, β = 105.26 °, γ = 101.49 °
Li ×1 at 0.3139 0.4199 0.8029; neighbours 6 O at 1.91–2.43 Å
Li ×1 at 0.8136 0.5342 0.2429; neighbours 5 O at 1.82–2.48 Å
V ×1 at 0.2699 0.7752 0.1211; neighbours 5 O at 1.68–2.25 Å
V ×1 at 0.9423 0.0178 0.0446; neighbours 5 O at 1.89–2.08 Å
V ×1 at 0.3296 0.7051 0.6836; neighbours 6 O at 1.96–2.19 Å
V ×1 at 0.6067 0.2628 0.3907; neighbours 5 O at 2.02–2.48 Å
V ×1 at 0.7179 0.2305 0.8508; neighbours 5 O at 1.63–2.12 Å
P ×1 at 0.2686 0.5066 0.2369; neighbours 3 O at 1.54–1.60 Å
P ×1 at 0.1181 0.0376 0.6316; neighbours 3 O at 1.51–1.53 Å, 1 P at 2.14 Å
P ×1 at 0.8598 0.9373 0.3507; neighbours 3 O at 1.50–1.57 Å, 1 P at 2.14 Å
P ×1 at 0.8004 0.5106 0.7655; neighbours 3 O at 1.56–1.58 Å
O ×1 at 0.2907 0.0380 0.1754; neighbours 3 V at 1.89–2.02 Å
O ×1 at 0.0982 0.8741 0.6876; neighbours 1 P at 1.51 Å, 1 V at 2.00 Å
O ×1 at 0.0311 0.3028 0.0950; neighbours 1 P at 1.60 Å, 2 V at 2.02–2.09 Å, 1 Li at 2.48 Å
O ×1 at 0.3908 0.7031 0.9519; neighbours 2 V at 1.68–2.19 Å, 1 Li at 1.96 Å
O ×1 at 0.1875 0.5866 0.4110; neighbours 1 P at 1.57 Å, 1 V at 1.96 Å, 1 Li at 2.03 Å
O ×1 at 0.0254 0.1963 0.7459; neighbours 1 P at 1.52 Å, 1 Li at 1.91 Å, 1 V at 2.12 Å
O ×1 at 0.5822 0.8824 0.3563; neighbours 1 P at 1.52 Å, 1 V at 1.98 Å
O ×1 at 0.5263 0.4616 0.3000; neighbours 1 P at 1.54 Å, 1 Li at 1.82 Å, 1 V at 2.04 Å
O ×1 at 0.5144 0.4932 0.6490; neighbours 1 P at 1.57 Å, 1 Li at 2.06 Å, 2 V at 2.07–2.48 Å
O ×1 at 0.3895 0.1196 0.6239; neighbours 1 P at 1.53 Å, 1 V at 1.99 Å, 1 Li at 2.43 Å
O ×1 at 0.9478 0.7761 0.2400; neighbours 1 P at 1.50 Å, 1 Li at 1.89 Å, 1 V at 2.25 Å
O ×1 at 0.9617 0.4883 0.6328; neighbours 1 P at 1.58 Å, 2 V at 2.19–2.20 Å, 1 Li at 2.37 Å
O ×1 at 0.5800 0.3630 0.9765; neighbours 1 V at 1.63 Å, 2 Li at 1.99–2.02 Å
O ×1 at 0.9250 0.7254 0.9262; neighbours 1 P at 1.56 Å, 2 V at 2.01–2.08 Å
O ×1 at 0.8653 0.0968 0.2793; neighbours 1 P at 1.57 Å, 2 V at 2.01–2.26 Å
O ×1 at 0.6433 0.9555 0.8278; neighbours 3 V at 1.92–2.02 Å
Volume 301.8 Å³ per formula unit, formation energy -5874 kJ/mol

KAsO3
Space group P2_1/c (No. 14), 120 atoms in the conventional cell
Cell: a = 8.885 Å, b = 19.006 Å, c = 12.140 Å, β = 90.17 °
K ×4 at 0.6073 0.5763 0.1998; neighbours 7 O at 2.58–3.45 Å
K ×4 at 0.3635 0.4258 0.4544; neighbours 7 O at 2.63–3.49 Å
K ×4 at 0.8801 0.4257 0.2921; neighbours 7 O at 2.62–3.49 Å
K ×4 at 0.1170 0.5784 0.0487; neighbours 6 O at 2.59–3.04 Å
K ×4 at 0.8714 0.7488 0.6343; neighbours 8 O at 2.71–2.99 Å
K ×4 at 0.3729 0.7480 0.6152; neighbours 8 O at 2.73–2.99 Å
As ×4 at 0.2898 0.6051 0.3358; neighbours 4 O at 1.63–1.76 Å
As ×4 at 0.0447 0.3958 0.5892; neighbours 4 O at 1.63–1.76 Å
As ×4 at 0.5456 0.3940 0.1648; neighbours 4 O at 1.63–1.76 Å
As ×4 at 0.7862 0.6051 0.9176; neighbours 4 O at 1.63–1.76 Å
As ×4 at 0.1220 0.7455 0.3753; neighbours 4 O at 1.63–1.78 Å
As ×4 at 0.6233 0.7459 0.8740; neighbours 4 O at 1.63–1.78 Å
O ×4 at 0.2952 0.6212 0.2038; neighbours 1 As at 1.63 Å, 3 K at 2.59–2.90 Å
O ×4 at 0.0477 0.3825 0.4563; neighbours 1 As at 1.63 Å, 3 K at 2.62–2.92 Å
O ×4 at 0.5432 0.3808 0.2978; neighbours 1 As at 1.63 Å, 3 K at 2.63–3.11 Å
O ×4 at 0.7879 0.6219 0.0496; neighbours 1 As at 1.63 Å, 3 K at 2.58–3.04 Å
O ×4 at 0.4266 0.5605 0.3918; neighbours 1 As at 1.63 Å, 3 K at 2.65–2.85 Å
O ×4 at 0.1821 0.4396 0.6463; neighbours 1 As at 1.63 Å, 3 K at 2.66–2.85 Å
O ×4 at 0.6846 0.4391 0.1132; neighbours 1 As at 1.63 Å, 3 K at 2.67–2.90 Å
O ×4 at 0.9242 0.5582 0.8682; neighbours 1 As at 1.63 Å, 3 K at 2.63–2.81 Å
O ×4 at 0.1225 0.5613 0.3718; neighbours 2 As at 1.76 Å, 2 K at 3.49 Å
O ×4 at 0.6195 0.5622 0.8776; neighbours 2 As at 1.76 Å, 1 K at 3.45 Å
O ×4 at 0.2671 0.6847 0.4081; neighbours 2 As at 1.76 Å, 1 K at 2.94 Å
O ×4 at 0.0232 0.3150 0.6587; neighbours 2 As at 1.76 Å, 1 K at 2.96 Å
O ×4 at 0.5244 0.3138 0.0939; neighbours 2 As at 1.76–1.78 Å, 1 K at 2.98 Å
O ×4 at 0.7681 0.6843 0.8433; neighbours 2 As at 1.76–1.78 Å, 1 K at 2.97 Å
O ×4 at 0.1510 0.7876 0.2604; neighbours 1 As at 1.63 Å, 3 K at 2.72–2.99 Å
O ×4 at 0.0927 0.7860 0.4915; neighbours 1 As at 1.63 Å, 3 K at 2.68–2.99 Å
O ×4 at 0.5962 0.7864 0.7574; neighbours 1 As at 1.63 Å, 3 K at 2.70–2.96 Å
O ×4 at 0.6517 0.7877 0.9893; neighbours 1 As at 1.63 Å, 3 K at 2.71–2.99 Å
Volume 85.4 Å³ per formula unit, formation energy -862 kJ/mol

Nd4S3Br6
Space group C2/c (No. 15), 52 atoms in the conventional cell
Cell: a = 28.964 Å, b = 6.813 Å, c = 7.107 Å, β = 94.73 °
Nd ×8 at 0.5568 0.8066 0.4833; neighbours 4 S at 2.78–2.84 Å, 4 Br at 2.98–3.42 Å
Nd ×8 at 0.8288 0.3051 0.4051; neighbours 2 S at 2.75–2.77 Å, 6 Br at 2.95–3.71 Å
S ×8 at 0.6163 0.0532 0.2902; neighbours 4 Nd at 2.75–2.84 Å
S ×4 at 0.5000 0.0539 0.2500; neighbours 4 Nd at 2.78–2.80 Å
Br ×8 at 0.5515 0.3878 0.6060; neighbours 4 Nd at 2.98–3.71 Å
Br ×8 at 0.6556 0.4031 0.9480; neighbours 3 Nd at 2.95–3.23 Å
Br ×8 at 0.7645 0.5859 0.1883; neighbours 3 Nd at 2.95–3.11 Å
Volume 349.4 Å³ per formula unit, formation energy -2853 kJ/mol

Li4Co3Ti2V3O16
Space group P1 (No. 1), 28 atoms in the conventional cell
Cell: a = 5.719 Å, b = 5.737 Å, c = 9.368 Å, α = 89.48 °, β = 89.11 °, γ = 60.21 °
Li ×1 at 0.6797 0.6558 0.0951; neighbours 4 O at 1.90–1.92 Å
Li ×1 at 0.9748 0.0142 0.0067; neighbours 4 O at 1.77–1.94 Å
Li ×1 at 0.0088 0.9834 0.5081; neighbours 4 O at 1.77–1.95 Å
Li ×1 at 0.3216 0.3558 0.6067; neighbours 4 O at 1.90–1.93 Å
Ti ×1 at 0.6993 0.6346 0.5050; neighbours 6 O at 1.80–2.29 Å
Ti ×1 at 0.3102 0.3531 0.9942; neighbours 6 O at 1.85–2.21 Å
V ×1 at 0.3423 0.8580 0.7729; neighbours 6 O at 1.76–2.19 Å, 1 Co at 2.67 Å
V ×1 at 0.2011 0.6380 0.2791; neighbours 6 O at 1.77–2.07 Å, 1 Co at 2.73 Å, 1 V at 2.81 Å
V ×1 at 0.2105 0.1435 0.2769; neighbours 6 O at 1.74–2.14 Å, 1 Co at 2.67 Å, 1 V at 2.81 Å
Co ×1 at 0.8176 0.8395 0.7890; neighbours 6 O at 1.90–1.97 Å, 1 V at 2.67 Å
Co ×1 at 0.8145 0.3507 0.7877; neighbours 6 O at 1.88–1.98 Å
Co ×1 at 0.6694 0.1580 0.2946; neighbours 6 O at 1.97–2.13 Å, 2 V at 2.67–2.73 Å
O ×1 at 0.8590 0.8043 0.4083; neighbours 1 Ti at 1.86 Å, 1 Li at 1.89 Å, 1 Co at 2.06 Å, 1 V at 2.07 Å
O ×1 at 0.9508 0.5305 0.6710; neighbours 2 Co at 1.90 Å, 1 Li at 1.93 Å, 1 Ti at 2.01 Å
O ×1 at 0.6509 0.6736 0.8924; neighbours 2 Co at 1.88 Å, 1 Li at 1.91 Å, 1 V at 1.92 Å
O ×1 at 0.9878 0.0116 0.6961; neighbours 1 Li at 1.77 Å, 2 Co at 1.90 Å, 1 V at 1.91 Å
O ×1 at 0.0199 0.9862 0.1942; neighbours 1 Li at 1.77 Å, 2 V at 1.90 Å, 1 Co at 1.97 Å
O ×1 at 0.8590 0.3203 0.4106; neighbours 1 Ti at 1.80 Å, 1 Li at 1.91 Å, 1 Co at 2.07 Å, 1 V at 2.14 Å
O ×1 at 0.5078 0.9829 0.6634; neighbours 1 V at 1.76 Å, 1 Li at 1.93 Å, 1 Co at 1.95 Å, 1 Ti at 2.29 Å
O ×1 at 0.5125 0.5298 0.6647; neighbours 1 Li at 1.90 Å, 1 Co at 1.91 Å, 1 V at 1.92 Å, 1 Ti at 2.08 Å
O ×1 at 0.6527 0.1743 0.9014; neighbours 1 Li at 1.89 Å, 1 Ti at 1.90 Å, 2 Co at 1.97 Å
O ×1 at 0.3487 0.8182 0.4019; neighbours 1 Li at 1.95 Å, 2 V at 2.00 Å, 1 Ti at 2.00 Å
O ×1 at 0.4713 0.4927 0.1535; neighbours 1 V at 1.77 Å, 1 Li at 1.92 Å, 1 Ti at 2.12 Å, 1 Co at 2.13 Å
O ×1 at 0.4759 0.0244 0.1537; neighbours 1 V at 1.74 Å, 1 Li at 1.92 Å, 1 Co at 2.11 Å, 1 Ti at 2.21 Å
O ×1 at 0.3192 0.3338 0.4022; neighbours 2 V at 1.91 Å, 1 Li at 1.92 Å, 1 Co at 2.00 Å
O ×1 at 0.1462 0.6802 0.9004; neighbours 1 Ti at 1.85 Å, 1 Li at 1.94 Å, 1 Co at 1.95 Å, 1 V at 2.19 Å
O ×1 at 0.0407 0.4739 0.1601; neighbours 1 Li at 1.90 Å, 2 V at 1.97 Å, 1 Ti at 2.04 Å
O ×1 at 0.1478 0.1791 0.9020; neighbours 1 Ti at 1.89 Å, 1 Li at 1.93 Å, 1 Co at 1.98 Å, 1 V at 2.01 Å
Volume 266.7 Å³ per formula unit, formation energy -6329 kJ/mol

TlPO4
Space group Pbcn (No. 60), 24 atoms in the conventional cell
Cell: a = 4.472 Å, b = 12.680 Å, c = 4.701 Å
Tl ×4 at 0.5000 0.8754 0.2500; neighbours 8 O at 2.18–2.67 Å
P ×4 at 0.5000 0.6174 0.2500; neighbours 4 O at 1.54 Å
O ×8 at 0.7374 0.5517 0.0916; neighbours 1 P at 1.54 Å, 2 Tl at 2.19–2.63 Å
O ×8 at 0.6611 0.6894 0.4654; neighbours 1 P at 1.54 Å, 2 Tl at 2.18–2.67 Å
Volume 66.7 Å³ per formula unit, formation energy -1048 kJ/mol

Li13Mn6As8
Space group Pm (No. 6), 27 atoms in the conventional cell
Cell: a = 8.571 Å, b = 5.990 Å, c = 8.605 Å, β = 90.75 °
Li ×2 at 0.0049 0.2706 0.9806; neighbours 4 As at 2.51–2.74 Å, 5 Li at 2.59–2.95 Å, 2 Mn at 2.94–3.18 Å
Li ×2 at 0.2458 0.2652 0.7393; neighbours 4 As at 2.55–2.71 Å, 6 Li at 2.63–3.18 Å, 1 Mn at 3.00 Å
Li ×2 at 0.0023 0.2331 0.5062; neighbours 4 As at 2.57–2.70 Å, 5 Li at 2.79–3.20 Å, 2 Mn at 3.01–3.10 Å
Li ×1 at 0.9874 0.5000 0.2376; neighbours 6 Li at 2.61–2.81 Å, 2 Mn at 2.77 Å, 5 As at 2.81–3.07 Å
Li ×2 at 0.5034 0.7260 0.0009; neighbours 4 As at 2.56–2.70 Å, 5 Li at 2.71–3.13 Å, 2 Mn at 3.06 Å
Li ×2 at 0.7389 0.7506 0.2640; neighbours 4 As at 2.54–2.74 Å, 6 Li at 2.62–3.05 Å, 1 Mn at 2.92 Å
Li ×1 at 0.7719 0.0000 0.0161; neighbours 6 Li at 2.59–2.83 Å, 4 As at 2.74–3.00 Å, 2 Mn at 2.78 Å
Li ×1 at 0.2422 0.0000 0.9824; neighbours 6 Li at 2.60–2.78 Å, 2 Mn at 2.77 Å, 5 As at 2.84–3.02 Å
Mn ×2 at 0.7515 0.7442 0.7467; neighbours 4 As at 2.57–2.64 Å, 4 Li at 2.78–3.07 Å, 3 Mn at 2.93–3.07 Å
Mn ×2 at 0.2572 0.7523 0.2544; neighbours 4 As at 2.54–2.63 Å, 5 Li at 2.77–3.18 Å, 3 Mn at 2.97–3.02 Å
Mn ×2 at 0.5001 0.7520 0.5030; neighbours 4 As at 2.60–2.63 Å, 2 Li at 2.92–3.00 Å, 4 Mn at 2.97–3.02 Å
As ×1 at 0.7567 0.5000 0.0028; neighbours 9 Li at 2.54–3.00 Å, 2 Mn at 2.64 Å
As ×1 at 0.2529 0.5000 0.4922; neighbours 4 Mn at 2.54–2.60 Å, 4 Li at 2.55–2.68 Å
As ×1 at 0.7496 0.5000 0.5014; neighbours 5 Li at 2.54–3.07 Å, 4 Mn at 2.57–2.62 Å
As ×1 at 0.2506 0.5000 0.0089; neighbours 9 Li at 2.52–3.01 Å, 2 Mn at 2.60 Å
As ×1 at 0.9966 0.0000 0.7572; neighbours 8 Li at 2.51–2.96 Å, 2 Mn at 2.60 Å
As ×1 at 0.5001 0.0000 0.2504; neighbours 4 Li at 2.54–2.70 Å, 4 Mn at 2.56–2.63 Å
As ×1 at 0.0048 0.0000 0.2380; neighbours 2 Mn at 2.63 Å, 10 Li at 2.70–3.02 Å
As ×1 at 0.5017 0.0000 0.7537; neighbours 4 Mn at 2.62–2.63 Å, 5 Li at 2.69–2.99 Å
Volume 441.8 Å³ per formula unit, formation energy -1746 kJ/mol

LaW3H2P2O6
Space group P2_1/c (No. 14), 56 atoms in the conventional cell
Cell: a = 9.800 Å, b = 6.303 Å, c = 14.141 Å, β = 109.15 °
La ×4 at 0.5735 0.7665 0.3310; neighbours 7 O at 2.44–3.34 Å, 1 H at 2.77 Å
P ×4 at 0.4533 0.7093 0.0651; neighbours 1 H at 1.40 Å, 3 O at 1.49–1.55 Å
P ×4 at 0.2049 0.5291 0.2924; neighbours 1 H at 1.40 Å, 3 O at 1.51–1.56 Å
H ×4 at 0.3346 0.5753 0.0228; neighbours 1 P at 1.40 Å, 1 La at 2.77 Å
H ×4 at 0.7831 0.8322 0.1604; neighbours 1 P at 1.40 Å
W ×4 at 0.1608 0.9645 0.0329; neighbours 2 O at 2.10–2.71 Å, 4 W at 2.45–2.68 Å
W ×4 at 0.9655 0.7156 0.3892; neighbours 2 O at 2.19–2.30 Å, 3 W at 2.40–2.55 Å
W ×4 at 0.9934 0.7009 0.0604; neighbours 1 O at 2.21 Å, 3 W at 2.40–2.68 Å
O ×4 at 0.3838 0.9068 0.0967; neighbours 1 P at 1.55 Å, 1 W at 2.10 Å, 2 La at 2.47–3.34 Å
O ×4 at 0.0671 0.5085 0.1987; neighbours 1 P at 1.56 Å, 2 W at 2.19–2.21 Å
O ×4 at 0.5466 0.6040 0.1633; neighbours 1 P at 1.54 Å, 2 La at 2.45–2.52 Å
O ×4 at 0.3421 0.9449 0.7634; neighbours 1 P at 1.54 Å, 2 La at 2.53–2.55 Å
O ×4 at 0.5289 0.7497 0.9910; neighbours 1 P at 1.49 Å, 1 La at 2.44 Å
O ×4 at 0.1844 0.7005 0.3617; neighbours 1 P at 1.51 Å, 2 W at 2.30–2.71 Å
Volume 206.3 Å³ per formula unit, formation energy -1780 kJ/mol